# Ba3Ce polymorphs (computed, from a machine-learned potential, ±3 kJ/mol)

A) P6_3/mmc, 209.3 Å³ per formula unit, relative energy 0.0 kJ/mol; a = 8.433 Å, c = 6.795 Å
   Ba (0.343, 0.172, 0.750): 8 Ba at 4.09–4.34 Å, 4 Ce at 4.14–4.22 Å
   Ce (0.667, 0.333, 0.250): 12 Ba at 4.14–4.22 Å
B) I4/mmm, 210.1 Å³ per formula unit, relative energy 4.8 kJ/mol; a = 5.989 Å, c = 11.715 Å
   Ba (0.500, 0.000, 0.750): 4 Ce at 4.19 Å, 8 Ba at 4.19–4.23 Å
   Ba (0.500, 0.500, 0.000): 8 Ba at 4.19 Å, 4 Ce at 4.23 Å
   Ce (0.000, 0.000, 0.000): 12 Ba at 4.19–4.23 Å